# Bond lengths by coordination number (computed, from a machine-learned potential)

- Ga–S: neighbours 3, average length, median 2.30 Å, average length, middle 80% 2.21–2.63 Å, crystals 8, example Ce4Ga2S5O4
- Ga–S: neighbours 4, average length, median 2.28 Å, average length, middle 80% 2.25–2.30 Å, crystals 188, example GaPS4
- Ga–S: neighbours 6, average length, median 2.46 Å, average length, middle 80% 2.44–2.51 Å, crystals 27, example Pr9Ga5S21

* * *

# Lowest-energy products of mixtures of solids, 0 K

Ga2S3 + Cd -> CdS + 2 GaS
Formation energies (eV): Ga2S3 -4.34; Cd 0.00; CdS -1.60; GaS -1.62.
ΔE = 1×(-1.60) + 2×(-1.62) − 1×(-4.34) − 1×(0.00) = -0.50 ± 0.2 eV

SbF5 + PrF3: no products of lower energy found

NiO + H2O -> NiH2O2
Formation energies (eV): NiO -2.46; H2O -3.35; NiH2O2 -5.95.
ΔE = 1×(-5.95) − 1×(-2.46) − 1×(-3.35) = -0.14 ± 0.16 eV

9 IrS2 + 18 Ni -> 5 Ir + 2 Ir2S3 + 6 Ni3S2
Formation energies (eV): IrS2 -1.378; Ni 0.000; Ir 0.000; Ir2S3 -2.262; Ni3S2 -2.310.
ΔE = 5×(0.000) + 2×(-2.262) + 6×(-2.310) − 9×(-1.378) − 18×(0.000) ≈ -5.98 ± 1.4 eV

* * *

Ga2S3 + 2 Ac = 2 Ga + Ac2S3
Formation energies (kcal/mol): Ga2S3 −100; Ac 0; Ga 0; Ac2S3 −287.
ΔE = 2×(0) + 1×(−287) − 1×(−100) − 2×(0) = −187 ± 14 kcal/mol

Cs2Te + Cr: no products of lower energy found

6 MoSe2 + 7 U = 6 Mo + U7Se12
Formation energies (kcal/mol): MoSe2 −52.8; U 0.0; Mo 0.0; U7Se12 −722.7.
ΔE = 6×(0.0) + 1×(−722.7) − 6×(−52.8) − 7×(0.0) ≈ −406 ± 20 kcal/mol

* * *

# Crystal structures (±0.05 eV/atom)

### K6Na3GaSb4
Space group P6_3/mmc (No. 194), 28 atoms in the conventional cell
Cell: a = 10.079 Å, c = 10.405 Å
K ×12 at 0.2076 0.7924 0.9602; neighbours 3 Na at 3.42–3.83 Å, 5 Sb at 3.59–3.87 Å, 5 K at 3.72–4.37 Å, 1 Ga at 3.73 Å
Na ×6 at 0.1153 0.8847 0.2500; neighbours 4 Sb at 3.29–3.37 Å, 6 K at 3.42–3.83 Å, 2 Na at 3.49 Å
Ga ×2 at 0.6667 0.3333 0.7500; neighbours 3 Sb at 2.60 Å, 6 K at 3.73 Å
Sb ×6 at 0.9648 0.4824 0.7500; neighbours 1 Ga at 2.60 Å, 2 Na at 3.37 Å, 8 K at 3.59–3.87 Å
Sb ×2 at 0.0000 0.0000 0.5000; neighbours 6 Na at 3.29 Å, 6 K at 3.65 Å
Volume 457.7 Å³ per formula unit, formation energy −0.551 eV/atom
Same arrangement of atoms: K6Na3AlSb4

---

### Fe2Si
Space group P4/mmm (No. 123), 6 atoms in the conventional cell
Cell: a = 2.795 Å, c = 8.291 Å
Fe ×2 at 0.5000 0.5000 0.8258; neighbours 4 Si at 2.37 Å, 10 Fe at 2.45–2.89 Å
Fe ×1 at 0.5000 0.5000 0.5000; neighbours 8 Si at 2.41 Å, 6 Fe at 2.70–2.79 Å
Fe ×1 at 0.0000 0.0000 0.0000; neighbours 12 Fe at 2.45–2.79 Å, 2 Si at 2.76 Å
Si ×2 at 0.0000 0.0000 0.3325; neighbours 9 Fe at 2.37–2.76 Å
Volume 32.4 Å³ per formula unit, formation energy −0.209 eV/atom

---

### Co3Mn2Cr3O16
Space group Cm (No. 8), 48 atoms in the conventional cell
Cell: a = 9.644 Å, b = 5.634 Å, c = 8.646 Å, β = 90.38 °
Mn ×2 at 0.8275 0.5000 0.5202; neighbours 6 O at 1.84–1.95 Å
Mn ×2 at 0.1666 0.5000 0.0245; neighbours 6 O at 1.85–1.96 Å
Cr ×4 at 0.9209 0.2471 0.7954; neighbours 6 O at 1.78–1.98 Å
Cr ×2 at 0.3452 0.5000 0.3029; neighbours 6 O at 1.77–2.01 Å
Co ×2 at 0.6688 0.5000 0.7867; neighbours 6 O at 1.87–1.91 Å
Co ×4 at 0.0861 0.2502 0.2878; neighbours 6 O at 1.84–1.91 Å
O ×4 at 0.9154 0.2511 0.3989; neighbours 1 Cr at 1.77 Å, 1 Co at 1.91 Å, 1 Mn at 1.95 Å
O ×2 at 0.9776 0.5000 0.6582; neighbours 1 Mn at 1.87 Å, 2 Cr at 1.94 Å
O ×2 at 0.8342 0.5000 0.8998; neighbours 1 Co at 1.87 Å, 2 Cr at 1.88 Å
O ×2 at 0.5006 0.5000 0.6766; neighbours 1 Co at 1.88 Å, 2 Cr at 1.90 Å
O ×2 at 0.5004 0.5000 0.1746; neighbours 1 Cr at 1.87 Å, 2 Co at 1.90 Å
O ×4 at 0.7575 0.2808 0.6574; neighbours 1 Mn at 1.84 Å, 1 Co at 1.88 Å, 1 Cr at 1.98 Å
O ×2 at 0.3265 0.5000 0.8928; neighbours 2 Cr at 1.87 Å, 1 Mn at 1.92 Å
O ×2 at 0.6645 0.5000 0.3936; neighbours 2 Co at 1.84 Å, 1 Mn at 1.91 Å
O ×4 at 0.2419 0.2808 0.1598; neighbours 1 Mn at 1.85 Å, 1 Co at 1.88 Å, 1 Cr at 2.01 Å
O ×2 at 0.1719 0.5000 0.3929; neighbours 1 Cr at 1.85 Å, 2 Co at 1.87 Å
O ×4 at 0.0813 0.2515 0.8975; neighbours 1 Cr at 1.78 Å, 1 Co at 1.91 Å, 1 Mn at 1.96 Å
O ×2 at 0.0194 0.5000 0.1622; neighbours 1 Mn at 1.86 Å, 2 Co at 1.89 Å
Volume 234.9 Å³ per formula unit, formation energy −1.508 eV/atom

---

### Li7Co3Mn2O12
Space group Cm (No. 8), 48 atoms in the conventional cell
Cell: a = 9.531 Å, b = 2.808 Å, c = 14.743 Å, β = 99.88 °
Li ×2 at 0.2459 0.5000 0.0813; neighbours 6 O at 1.96–2.18 Å
Li ×2 at 0.2489 0.0000 0.2455; neighbours 6 O at 2.01–2.15 Å
Li ×2 at 0.2494 0.5000 0.4123; neighbours 6 O at 2.04–2.10 Å
Li ×2 at 0.2554 0.0000 0.5949; neighbours 6 O at 1.90–2.26 Å
Li ×2 at 0.2618 0.5000 0.7600; neighbours 6 O at 1.98–2.34 Å
Li ×2 at 0.2392 0.0000 0.9041; neighbours 6 O at 1.96–2.35 Å
Li ×2 at 0.0034 0.5000 0.8301; neighbours 6 O at 1.97–2.12 Å
Mn ×2 at 0.4931 0.5000 0.9959; neighbours 6 O at 1.75–2.06 Å, 2 Mn at 2.81 Å
Mn ×2 at 0.0011 0.5000 0.5002; neighbours 6 O at 1.86–1.95 Å, 2 Mn at 2.81 Å
Co ×2 at 0.4999 0.0000 0.1683; neighbours 6 O at 1.90–1.93 Å
Co ×2 at 0.4995 0.5000 0.3325; neighbours 6 O at 1.89–1.94 Å
Co ×2 at 0.0062 0.0000 0.6702; neighbours 6 O at 1.82–2.07 Å
O ×2 at 0.3888 0.0000 0.0485; neighbours 1 Co at 1.90 Å, 2 Mn at 1.96 Å, 3 Li at 2.07–2.35 Å
O ×2 at 0.3912 0.5000 0.2124; neighbours 3 Co at 1.89–1.92 Å, 3 Li at 2.07–2.18 Å
O ×2 at 0.3893 0.0000 0.3761; neighbours 2 Co at 1.93 Å, 1 Mn at 1.95 Å, 3 Li at 2.07–2.15 Å
O ×2 at 0.3892 0.5000 0.5380; neighbours 2 Mn at 1.90 Å, 1 Co at 2.07 Å, 3 Li at 2.09–2.16 Å
O ×2 at 0.3949 0.0000 0.7035; neighbours 2 Co at 1.88 Å, 4 Li at 1.90–2.15 Å
O ×2 at 0.3785 0.5000 0.8892; neighbours 1 Mn at 1.75 Å, 5 Li at 1.97–2.12 Å
O ×2 at 0.1088 0.0000 0.1270; neighbours 2 Co at 1.91 Å, 3 Li at 2.01–2.11 Å, 1 Mn at 2.06 Å
O ×2 at 0.1081 0.5000 0.2913; neighbours 3 Co at 1.91–1.93 Å, 3 Li at 2.04–2.13 Å
O ×2 at 0.1114 0.0000 0.4557; neighbours 2 Mn at 1.93 Å, 1 Co at 1.94 Å, 3 Li at 2.10–2.26 Å
O ×2 at 0.1129 0.5000 0.6166; neighbours 1 Mn at 1.86 Å, 2 Co at 1.98 Å, 3 Li at 2.02–2.34 Å
O ×2 at 0.1246 0.0000 0.7807; neighbours 1 Co at 1.82 Å, 5 Li at 1.96–2.03 Å
O ×2 at 0.1086 0.5000 0.9657; neighbours 2 Mn at 1.88 Å, 4 Li at 1.96–2.18 Å
Volume 194.4 Å³ per formula unit, formation energy −1.917 eV/atom